# Crystal structures (computed, from a machine-learned potential, ±5 kJ/mol per atom)

PrEuZn2
Space group Fm-3m (No. 225), 16 atoms in the conventional cell
Cell: a = 7.418 Å
Pr ×4 at 0.0000 0.5000 0.0000
Eu ×4 at 0.0000 0.0000 0.0000
Zn ×8 at 0.2500 0.7500 0.2500
Volume 102.1 Å³ per formula unit, formation energy -101 kJ/mol
Same arrangement of atoms: PuAu2Pb, MgErZn2, NaSrAu2, SmHoTl2

Eu5Pt4
Space group Pnma (No. 62), 36 atoms in the conventional cell
Cell: a = 7.672 Å, b = 15.088 Å, c = 7.938 Å
Eu ×8 at 0.1686 0.8780 0.1730
Eu ×8 at 0.0062 0.9043 0.6782
Eu ×4 at 0.3321 0.7500 0.5103
Pt ×8 at 0.1639 0.0403 0.9701
Pt ×4 at 0.9607 0.7500 0.3905
Pt ×4 at 0.2123 0.7500 0.8662
Volume 229.7 Å³ per formula unit, formation energy -677 kJ/mol

Eu3Pt2
Space group R-3 (No. 148), 45 atoms in the conventional cell
Cell: a = 9.036 Å, c = 17.367 Å
Eu ×3 at 0.0000 0.0000 0.0000
Eu ×6 at 0.0000 0.0000 0.1997
Eu ×18 at 0.9910 0.2512 0.4061
Pt ×18 at 0.6109 0.0212 0.4332
Volume 136.4 Å³ per formula unit, formation energy -363 kJ/mol
Same arrangement of atoms: Ca3Pt2, La3Ir2, Ce3Pt2, Nd3Pt2

Eu5Pt2
Space group C2/c (No. 15), 28 atoms in the conventional cell
Cell: a = 16.638 Å, b = 6.907 Å, c = 7.820 Å, β = 97.32 °
Eu ×8 at 0.0895 0.8903 0.9207
Eu ×8 at 0.2175 0.4203 0.8178
Eu ×4 at 0.5000 0.9255 0.7500
Pt ×8 at 0.1092 0.7114 0.5812
Volume 222.8 Å³ per formula unit, formation energy -406 kJ/mol

EuPtSb
Space group Pnma (No. 62), 12 atoms in the conventional cell
Cell: a = 7.540 Å, b = 4.640 Å, c = 7.842 Å
Eu ×4 at 0.4921 0.2500 0.6938
Sb ×4 at 0.6818 0.7500 0.9107
Pt ×4 at 0.8068 0.7500 0.5863
Volume 68.6 Å³ per formula unit, formation energy -308 kJ/mol

EuPtSi2
Space group Cmcm (No. 63), 16 atoms in the conventional cell
Cell: a = 4.334 Å, b = 16.944 Å, c = 4.131 Å
Eu ×4 at 0.5000 0.3947 0.2500
Si ×4 at 0.0000 0.2478 0.2500
Si ×4 at 0.5000 0.0382 0.2500
Pt ×4 at 0.5000 0.1793 0.2500
Volume 75.8 Å³ per formula unit, formation energy -322 kJ/mol

Eu2Pt3Si5
Space group Ibam (No. 72), 40 atoms in the conventional cell
Cell: a = 9.999 Å, b = 11.596 Å, c = 5.986 Å
Eu ×8 at 0.2668 0.6292 0.0000
Si ×4 at 0.0000 0.0000 0.2500
Si ×8 at 0.0000 0.7297 0.2500
Si ×8 at 0.8500 0.3891 0.5000
Pt ×4 at 0.0000 0.5000 0.7500
Pt ×8 at 0.1120 0.8641 0.0000
Volume 173.5 Å³ per formula unit, formation energy -816 kJ/mol

EuPt2Si2
Space group Fmmm (No. 69), 20 atoms in the conventional cell
Cell: a = 5.674 Å, b = 6.185 Å, c = 10.000 Å
Eu ×4 at 0.0000 0.0000 0.5000
Si ×8 at 0.0000 0.0000 0.8774
Pt ×8 at 0.2500 0.2500 0.7500
Volume 87.7 Å³ per formula unit, formation energy -421 kJ/mol